Relaxed crystal structures (computed, from a machine-learned potential, ±0.7 kcal/mol per atom)

N2O3
Space group P2_1/m (No. 11), 20 atoms in the conventional cell
Cell: a = 6.739 Å, b = 6.672 Å, c = 8.005 Å, β = 90.12 °
N ×2 at 0.1394 0.2500 0.4728
N ×2 at 0.3622 0.2500 0.9707
N ×2 at 0.6453 0.2500 0.2808; neighbours 3 O at 1.23–1.24 Å
N ×2 at 0.8537 0.2500 0.7805; neighbours 3 O at 1.23 Å
O ×2 at 0.7808 0.2500 0.1757; neighbours 1 N at 1.24 Å
O ×2 at 0.7207 0.2500 0.6727; neighbours 1 N at 1.24 Å
O ×4 at 0.5799 0.0892 0.3310; neighbours 1 N at 1.23 Å
O ×4 at 0.9174 0.4111 0.8321; neighbours 1 N at 1.23 Å
Volume 90.0 Å³ per formula unit, formation energy 126 kcal/mol

---

NO3
Space group P2_1/c (No. 14), 64 atoms in the conventional cell
Cell: a = 6.068 Å, b = 9.534 Å, c = 15.860 Å, β = 90.62 °
N ×4 at 0.9775 0.7643 0.4974; neighbours 3 O at 1.22–1.24 Å
N ×4 at 0.5228 0.5759 0.3766; neighbours 3 O at 1.22–1.25 Å
N ×4 at 0.0272 0.8958 0.2476; neighbours 3 O at 1.22–1.25 Å
N ×4 at 0.5328 0.5474 0.1168; neighbours 3 O at 1.21–1.24 Å
O ×4 at 0.1082 0.7960 0.5544; neighbours 1 N at 1.23 Å
O ×4 at 0.8987 0.6467 0.4915; neighbours 1 N at 1.22 Å
O ×4 at 0.9268 0.8568 0.4455; neighbours 1 N at 1.24 Å
O ×4 at 0.3749 0.6033 0.4268; neighbours 1 N at 1.23 Å
O ×4 at 0.6071 0.4600 0.3721; neighbours 1 N at 1.22 Å
O ×4 at 0.5851 0.6727 0.3299; neighbours 1 N at 1.25 Å
O ×4 at 0.8746 0.8835 0.1962; neighbours 1 N at 1.23 Å
O ×4 at 0.1316 0.7873 0.2662; neighbours 1 N at 1.25 Å
O ×4 at 0.0777 0.0078 0.2797; neighbours 1 N at 1.22 Å
O ×4 at 0.3999 0.5262 0.1744; neighbours 1 N at 1.24 Å
O ×4 at 0.5897 0.4413 0.0771; neighbours 1 N at 1.24 Å
O ×4 at 0.6024 0.6636 0.1006; neighbours 1 N at 1.21 Å
Volume 57.3 Å³ per formula unit, formation energy 12 kcal/mol

---

NO4
Space group Pna2_1 (No. 33), 20 atoms in the conventional cell
Cell: a = 5.975 Å, b = 8.908 Å, c = 4.709 Å
N ×4 at 0.2203 0.8936 0.4674; neighbours 3 O at 1.21–1.28 Å
O ×4 at 0.1458 0.9438 0.6869; neighbours 1 N at 1.21 Å
O ×4 at 0.3275 0.9733 0.2931; neighbours 1 N at 1.26 Å
O ×4 at 0.1922 0.7545 0.4064; neighbours 1 N at 1.28 Å
O ×4 at 0.3771 0.7843 0.0432
Volume 62.7 Å³ per formula unit, formation energy 71 kcal/mol

---

NO6
Space group P2_12_12_1 (No. 19), 28 atoms in the conventional cell
Cell: a = 3.555 Å, b = 8.592 Å, c = 13.806 Å
N ×4 at 0.2648 0.2739 0.8236; neighbours 3 O at 1.22–1.25 Å
O ×4 at 0.4740 0.1702 0.7904; neighbours 1 N at 1.25 Å
O ×4 at 0.1653 0.3750 0.7654; neighbours 1 N at 1.24 Å
O ×4 at 0.1658 0.2729 0.9080; neighbours 1 N at 1.22 Å
O ×4 at 0.3193 0.0681 0.5859; neighbours 1 O at 1.27 Å
O ×4 at 0.0840 0.9491 0.9982; neighbours 2 O at 1.27 Å
O ×4 at 0.2644 0.8715 0.9355; neighbours 1 O at 1.27 Å
Volume 105.4 Å³ per formula unit, formation energy 42 kcal/mol

---

N2O
Space group C2 (No. 5), 18 atoms in the conventional cell
Cell: a = 9.852 Å, b = 5.749 Å, c = 7.067 Å, β = 90.77 °
N ×4 at 0.6947 0.4114 0.6882; neighbours 1 N at 1.10 Å
N ×4 at 0.9472 0.3371 0.0246; neighbours 1 N at 1.10 Å
N ×4 at 0.8571 0.7521 0.3572; neighbours 1 N at 1.10 Å
O ×4 at 0.1464 0.8526 0.1652
O ×2 at 0.0000 0.2958 0.5000
Volume 66.7 Å³ per formula unit, formation energy 57 kcal/mol

---

NO2
Space group P2_1/c (No. 14), 12 atoms in the conventional cell
Cell: a = 5.782 Å, b = 4.616 Å, c = 6.315 Å, β = 118.88 °
N ×4 at 0.8411 0.9937 0.4799; neighbours 2 O at 1.19 Å
O ×4 at 0.7163 0.7966 0.3569; neighbours 1 N at 1.19 Å
O ×4 at 0.7962 0.1848 0.5811; neighbours 1 N at 1.19 Å
Volume 36.9 Å³ per formula unit, formation energy −7 kcal/mol

---

NO2
Space group P1 (No. 1), 12 atoms in the conventional cell
Cell: a = 5.058 Å, b = 5.765 Å, c = 6.235 Å, α = 90.03 °, β = 90.16 °, γ = 94.29 °
N ×1 at 0.2632 0.6626 0.6045; neighbours 2 O at 1.15–1.52 Å
N ×1 at 0.7373 0.8378 0.1058; neighbours 2 O at 1.15–1.52 Å
N ×1 at 0.7207 0.3840 0.4855; neighbours 2 O at 1.15–1.53 Å
N ×1 at 0.2790 0.1157 0.9847; neighbours 2 O at 1.15–1.53 Å
O ×1 at 0.1868 0.2905 0.0070; neighbours 1 N at 1.15 Å
O ×1 at 0.8128 0.2093 0.5086; neighbours 1 N at 1.15 Å
O ×1 at 0.8189 0.6603 0.0719; neighbours 1 N at 1.15 Å
O ×1 at 0.1819 0.8402 0.5700; neighbours 1 N at 1.15 Å
O ×1 at 0.5750 0.1634 0.9393; neighbours 1 O at 1.40 Å, 1 N at 1.53 Å
O ×1 at 0.4247 0.3364 0.4390; neighbours 1 O at 1.40 Å, 1 N at 1.53 Å
O ×1 at 0.6692 0.9471 0.8923; neighbours 1 O at 1.40 Å, 1 N at 1.52 Å
O ×1 at 0.3306 0.5526 0.3913; neighbours 1 O at 1.40 Å, 1 N at 1.52 Å
Volume 45.3 Å³ per formula unit, formation energy 12 kcal/mol

---

NO6
Space group P1 (No. 1), 28 atoms in the conventional cell
Cell: a = 3.379 Å, b = 9.831 Å, c = 13.736 Å, α = 90.14 °, β = 90.07 °, γ = 97.74 °
N ×1 at 0.2290 0.9535 0.1994; neighbours 3 O at 1.22–1.24 Å
N ×1 at 0.8027 0.5293 0.8015; neighbours 3 O at 1.22–1.24 Å
N ×1 at 0.6931 0.4711 0.3018; neighbours 3 O at 1.22–1.24 Å
N ×1 at 0.2767 0.0462 0.6991; neighbours 3 O at 1.21–1.24 Å
O ×1 at 0.3774 0.0670 0.2320; neighbours 1 N at 1.24 Å
O ×1 at 0.8634 0.4152 0.7717; neighbours 1 N at 1.24 Å
O ×1 at 0.6332 0.5855 0.2726; neighbours 1 N at 1.24 Å
O ×1 at 0.1287 0.9333 0.7324; neighbours 1 N at 1.24 Å
O ×1 at 0.2962 0.8530 0.2484; neighbours 1 N at 1.24 Å
O ×1 at 0.9412 0.6301 0.7520; neighbours 1 N at 1.24 Å
O ×1 at 0.5524 0.3708 0.2516; neighbours 1 N at 1.24 Å
O ×1 at 0.2098 0.1474 0.7479; neighbours 1 N at 1.24 Å
O ×1 at 0.0332 0.9415 0.1249; neighbours 1 N at 1.22 Å
O ×1 at 0.6169 0.5437 0.8762; neighbours 1 N at 1.22 Å
O ×1 at 0.8795 0.4559 0.3762; neighbours 1 N at 1.22 Å
O ×1 at 0.4712 0.0570 0.6246; neighbours 1 N at 1.21 Å
O ×1 at 0.8891 0.1456 0.4275; neighbours 1 O at 1.21 Å
O ×1 at 0.3685 0.3586 0.5625; neighbours 1 O at 1.21 Å
O ×1 at 0.1476 0.6401 0.0620; neighbours 1 O at 1.21 Å
O ×1 at 0.6133 0.8549 0.9275; neighbours 1 O at 1.21 Å
O ×1 at 0.3857 0.2477 0.0416; neighbours 1 O at 1.21 Å
O ×1 at 0.2643 0.2478 0.9590; neighbours 1 O at 1.21 Å
O ×1 at 0.2296 0.7527 0.4593; neighbours 1 O at 1.21 Å
O ×1 at 0.1063 0.7517 0.5418; neighbours 1 O at 1.21 Å
O ×1 at 0.0540 0.5183 0.0736; neighbours 1 O at 1.21 Å
O ×1 at 0.6041 0.9771 0.9304; neighbours 1 O at 1.21 Å
O ×1 at 0.9005 0.0235 0.4299; neighbours 1 O at 1.21 Å
O ×1 at 0.4322 0.4816 0.5727; neighbours 1 O at 1.21 Å
Volume 113.0 Å³ per formula unit, formation energy 9 kcal/mol